Relaxed crystal structures (computed, machine-learned potential, ±0.7 kcal/mol per atom)

Rb2KScF6
Space group I4/m (No. 87), 20 atoms in the conventional cell
Cell: a = 6.261 Å, c = 9.100 Å
K ×2 at 0.5000 0.5000 0.0000
Rb ×4 at 0.0000 0.5000 0.2500
Sc ×2 at 0.0000 0.0000 0.0000
F ×8 at 0.3395 0.2221 0.5000
F ×4 at 0.0000 0.0000 0.2215
Volume 178.4 Å³ per formula unit, formation energy -826 kcal/mol

Rb2KScF6
Space group Fm-3m (No. 225), 40 atoms in the conventional cell
Cell: a = 8.973 Å
K ×4 at 0.5000 0.5000 0.5000
Rb ×8 at 0.2500 0.7500 0.2500
Sc ×4 at 0.5000 0.0000 0.5000
F ×24 at 0.7232 0.0000 0.5000
Volume 180.6 Å³ per formula unit, formation energy -824 kcal/mol

Rb2KScF6
Space group P2_1/c (No. 14), 20 atoms in the conventional cell
Cell: a = 6.301 Å, b = 6.365 Å, c = 10.925 Å, β = 125.10 °
K ×2 at 0.5000 0.0000 0.5000
Rb ×4 at 0.7571 0.5344 0.7499
Sc ×2 at 0.0000 0.0000 0.0000
F ×4 at 0.1404 0.2441 0.4603
F ×4 at 0.7767 0.3159 0.5325
F ×4 at 0.2874 0.0221 0.2193
Volume 179.2 Å³ per formula unit, formation energy -827 kcal/mol

Rb2KSiF7
Space group Cmmm (No. 65), 44 atoms in the conventional cell
Cell: a = 10.878 Å, b = 11.046 Å, c = 5.653 Å
K ×4 at 0.6933 0.0000 0.0000
Rb ×4 at 0.2500 0.7500 0.5000
Rb ×4 at 0.0000 0.8074 0.0000
Si ×2 at 0.0000 0.5000 0.5000
Si ×2 at 0.0000 0.0000 0.5000
F ×8 at 0.0000 0.6068 0.2869
F ×8 at 0.8908 0.0000 0.2876
F ×4 at 0.0000 0.8479 0.5000
F ×4 at 0.6543 0.0000 0.5000
F ×4 at 0.7500 0.2500 0.0000
Volume 169.8 Å³ per formula unit, formation energy -851 kcal/mol

RbK2TaF6
Space group C2/m (No. 12), 20 atoms in the conventional cell
Cell: a = 11.140 Å, b = 6.086 Å, c = 6.625 Å, β = 125.10 °
K ×4 at 0.7603 0.5000 0.7808
Rb ×2 at 0.5000 0.0000 0.5000
Ta ×2 at 0.5000 0.5000 0.0000
F ×4 at 0.2034 0.0000 0.3330
F ×8 at 0.5811 0.2882 0.8580
Volume 183.7 Å³ per formula unit, formation energy -667 kcal/mol

RbK2TlF6
Space group Fm-3m (No. 225), 40 atoms in the conventional cell
Cell: a = 9.396 Å
K ×8 at 0.2500 0.7500 0.7500
Rb ×4 at 0.0000 0.0000 0.0000
Tl ×4 at 0.5000 0.0000 0.0000
F ×24 at 0.2265 0.0000 0.5000
Volume 207.4 Å³ per formula unit, formation energy -578 kcal/mol

Rb2KVF6
Space group Fm-3m (No. 225), 40 atoms in the conventional cell
Cell: a = 8.813 Å
K ×4 at 0.5000 0.5000 0.5000
Rb ×8 at 0.2500 0.7500 0.2500
V ×4 at 0.5000 0.5000 0.0000
F ×24 at 0.5000 0.7810 0.5000
Volume 171.1 Å³ per formula unit, formation energy -729 kcal/mol

RbK2VF6
Space group Fm-3m (No. 225), 40 atoms in the conventional cell
Cell: a = 8.975 Å
K ×8 at 0.7500 0.2500 0.7500
Rb ×4 at 0.0000 0.5000 0.0000
V ×4 at 0.0000 0.5000 0.5000
F ×24 at 0.5000 0.0000 0.7145
Volume 180.7 Å³ per formula unit, formation energy -709 kcal/mol